Crystal structures (computed, ±0.05 eV per atom)

### ZnS
Space group P1 (No. 1), 100 atoms in the conventional cell
Cell: a = 12.560 Å, b = 12.654 Å, c = 13.779 Å, α = 79.00 °, β = 84.82 °, γ = 88.00 °
Zn: neighbours 2 to 5 S at 2.21–2.72 Å, 0 to 1 Zn at 2.38–2.46 Å
S: neighbours 1 to 4 Zn at 2.21–2.72 Å, 0 to 2 S at 2.05–2.11 Å
Volume 42.8 Å³ per formula unit, formation energy -1.16 eV per formula unit

### RhRuHC6O6
Space group P-1 (No. 2), 60 atoms in the conventional cell
Cell: a = 9.640 Å, b = 9.706 Å, c = 9.838 Å, α = 97.81 °, β = 95.99 °, γ = 90.69 °
H ×2 at 0.1798 0.8628 0.8954; neighbours 1 Rh at 1.75 Å, 1 Ru at 1.76 Å
H ×2 at 0.4214 0.7519 0.9063; neighbours 2 Ru at 1.77–1.79 Å
Ru ×2 at 0.2471 0.6979 0.9151; neighbours 2 H at 1.76 Å, 3 C at 1.91–1.93 Å, 2 Rh at 2.73–2.88 Å, 1 Ru at 2.93 Å
Ru ×2 at 0.4448 0.7899 0.7371; neighbours 1 H at 1.79 Å, 4 C at 1.91–2.03 Å, 2 Rh at 2.76 Å, 1 Ru at 2.93 Å
Rh ×2 at 0.2127 0.6206 0.6361; neighbours 4 C at 1.90–2.24 Å, 1 Rh at 2.70 Å, 2 Ru at 2.73–2.77 Å
Rh ×2 at 0.1782 0.8922 0.7237; neighbours 1 H at 1.75 Å, 3 C at 1.88–2.18 Å, 1 Rh at 2.70 Å, 2 Ru at 2.76–2.88 Å
C ×2 at 0.4410 0.5813 0.6739; neighbours 1 O at 1.16 Å, 1 Ru at 2.03 Å, 1 Rh at 2.24 Å
C ×2 at 0.1815 0.9506 0.5492; neighbours 1 O at 1.14 Å, 1 Rh at 1.88 Å
C ×2 at 0.3178 0.5201 0.9472; neighbours 1 O at 1.14 Å, 1 Ru at 1.92 Å
C ×2 at 0.2026 0.5999 0.4358; neighbours 1 O at 1.14 Å, 1 Rh at 1.95 Å
C ×2 at 0.4986 0.8283 0.5646; neighbours 1 O at 1.14 Å, 1 Ru at 1.91 Å
C ×2 at 0.0582 0.6439 0.9297; neighbours 1 O at 1.14 Å, 1 Ru at 1.91 Å
C ×2 at 0.3963 0.9870 0.8053; neighbours 1 O at 1.15 Å, 1 Ru at 2.02 Å
C ×2 at 0.6341 0.8122 0.8208; neighbours 1 O at 1.14 Å, 1 Ru at 1.92 Å
C ×2 at 0.1699 0.4335 0.6583; neighbours 1 O at 1.14 Å, 1 Rh at 1.90 Å
C ×2 at 0.0293 0.7211 0.6498; neighbours 1 O at 1.16 Å, 2 Rh at 2.04–2.18 Å
C ×2 at 0.0688 0.0423 0.7985; neighbours 1 O at 1.14 Å, 1 Rh at 1.92 Å
C ×2 at 0.2864 0.7843 0.1045; neighbours 1 O at 1.14 Å, 1 Ru at 1.93 Å
O ×2 at 0.1885 0.5866 0.3185; neighbours 1 C at 1.14 Å
O ×2 at 0.9444 0.6158 0.9364; neighbours 1 C at 1.14 Å
O ×2 at 0.7446 0.8335 0.8737; neighbours 1 C at 1.14 Å
O ×2 at 0.5000 0.4776 0.6589; neighbours 1 C at 1.16 Å
O ×2 at 0.3588 0.4143 0.9673; neighbours 1 C at 1.14 Å
O ×2 at 0.3082 0.8351 0.2159; neighbours 1 C at 1.14 Å
O ×2 at 0.5339 0.8480 0.4617; neighbours 1 C at 1.14 Å
O ×2 at 0.1811 0.9875 0.4442; neighbours 1 C at 1.14 Å
O ×2 at 0.9087 0.7116 0.6351; neighbours 1 C at 1.16 Å
O ×2 at 0.4188 0.0989 0.8607; neighbours 1 C at 1.15 Å
O ×2 at 0.0050 0.1302 0.8464; neighbours 1 C at 1.14 Å
O ×2 at 0.1462 0.3217 0.6744; neighbours 1 C at 1.14 Å
Volume 226.7 Å³ per formula unit, formation energy -9.82 eV per formula unit

### Hg3Ta2SO4F10
Space group Fdd2 (No. 43), 160 atoms in the conventional cell
Cell: a = 15.588 Å, b = 18.064 Å, c = 9.050 Å
Ta ×16 at 0.1919 0.4433 0.7588; neighbours 5 F at 1.87–1.90 Å, 1 O at 2.06 Å
Hg ×8 at 0.7500 0.2500 0.5001; neighbours 2 Hg at 2.56 Å
Hg ×16 at 0.8637 0.3506 0.5342; neighbours 1 O at 2.26 Å, 1 Hg at 2.56 Å
S ×8 at 0.0000 0.5000 0.6488; neighbours 4 O at 1.45–1.49 Å
O ×16 at 0.0618 0.4624 0.7491; neighbours 1 S at 1.49 Å, 1 Ta at 2.06 Å
O ×16 at 0.9568 0.4459 0.5565; neighbours 1 S at 1.45 Å, 1 Hg at 2.26 Å
F ×16 at 0.3110 0.4324 0.7687; neighbours 1 Ta at 1.87 Å
F ×16 at 0.1795 0.4454 0.9651; neighbours 1 Ta at 1.88 Å
F ×16 at 0.6885 0.4395 0.0494; neighbours 1 Ta at 1.90 Å
F ×16 at 0.1742 0.3402 0.7618; neighbours 1 Ta at 1.88 Å
F ×16 at 0.7064 0.0477 0.7480; neighbours 1 Ta at 1.90 Å
Volume 318.6 Å³ per formula unit, formation energy -47.99 eV per formula unit

### Mg2Zn
Space group Cmcm (No. 63), 12 atoms in the conventional cell
Cell: a = 3.113 Å, b = 15.415 Å, c = 4.848 Å
Mg ×4 at 0.0000 0.9058 0.2500; neighbours 6 Zn at 2.82–2.93 Å, 6 Mg at 3.07–3.31 Å
Mg ×4 at 0.5000 0.7166 0.2500; neighbours 2 Zn at 2.89 Å, 10 Mg at 3.06–3.31 Å
Zn ×4 at 0.0000 0.5584 0.2500; neighbours 8 Mg at 2.82–2.93 Å, 2 Zn at 3.02 Å
Volume 58.2 Å³ per formula unit, formation energy -0.06 eV per formula unit

### Cs4Si3O8
Space group P-1 (No. 2), 60 atoms in the conventional cell
Cell: a = 9.285 Å, b = 11.034 Å, c = 13.361 Å, α = 101.24 °, β = 100.84 °, γ = 114.17 °
Cs ×2 at 0.6034 0.2691 0.7500; neighbours 9 O at 2.90–3.46 Å
Cs ×2 at 0.9584 0.7285 0.2436; neighbours 10 O at 2.98–3.49 Å
Cs ×2 at 0.3837 0.9004 0.8289; neighbours 9 O at 3.04–3.66 Å
Cs ×2 at 0.9316 0.9013 0.8261; neighbours 9 O at 2.98–3.69 Å
Cs ×2 at 0.6073 0.9230 0.5909; neighbours 9 O at 2.91–3.41 Å
Cs ×2 at 0.3770 0.2634 0.9935; neighbours 8 O at 2.89–3.51 Å
Cs ×2 at 0.9265 0.5449 0.6436; neighbours 9 O at 2.98–3.66 Å
Cs ×2 at 0.4358 0.5578 0.6578; neighbours 7 O at 3.04–3.70 Å
Si ×2 at 0.8171 0.9505 0.3567; neighbours 4 O at 1.57–1.65 Å
Si ×2 at 0.1913 0.7887 0.5213; neighbours 4 O at 1.59–1.69 Å
Si ×2 at 0.8620 0.7933 0.5159; neighbours 4 O at 1.57–1.65 Å
Si ×2 at 0.1969 0.5976 0.9333; neighbours 4 O at 1.57–1.65 Å
Si ×2 at 0.8058 0.1390 0.9424; neighbours 4 O at 1.59–1.69 Å
Si ×2 at 0.8709 0.5979 0.9266; neighbours 4 O at 1.57–1.65 Å
O ×2 at 0.9808 0.9508 0.6020; neighbours 2 Si at 1.65 Å, 3 Cs at 3.23–3.49 Å
O ×2 at 0.7763 0.8188 0.4071; neighbours 2 Si at 1.65 Å, 4 Cs at 3.25–3.63 Å
O ×2 at 0.7496 0.8944 0.2313; neighbours 1 Si at 1.57 Å, 5 Cs at 2.90–3.24 Å
O ×2 at 0.2654 0.9585 0.5890; neighbours 2 Si at 1.64–1.69 Å, 4 Cs at 3.15–3.46 Å
O ×2 at 0.7497 0.2188 0.5830; neighbours 1 Si at 1.59 Å, 5 Cs at 2.90–3.21 Å
O ×2 at 0.2402 0.7111 0.5995; neighbours 1 Si at 1.59 Å, 5 Cs at 2.98–3.45 Å
O ×2 at 0.9851 0.7305 0.4844; neighbours 2 Si at 1.64–1.68 Å, 4 Cs at 3.18–3.70 Å
O ×2 at 0.7286 0.6976 0.5608; neighbours 1 Si at 1.57 Å, 5 Cs at 3.11–3.48 Å
O ×2 at 0.9944 0.5370 0.8898; neighbours 2 Si at 1.65 Å, 3 Cs at 3.26–3.45 Å
O ×2 at 0.7706 0.4988 0.9936; neighbours 2 Si at 1.65 Å, 4 Cs at 3.33–3.51 Å
O ×2 at 0.2751 0.5926 0.8391; neighbours 1 Si at 1.57 Å, 5 Cs at 3.11–3.53 Å
O ×2 at 0.7260 0.2452 0.9836; neighbours 2 Si at 1.64–1.68 Å, 4 Cs at 3.22–3.66 Å
O ×2 at 0.7485 0.0872 0.8153; neighbours 1 Si at 1.59 Å, 5 Cs at 2.91–3.23 Å
O ×2 at 0.7638 0.0211 0.9998; neighbours 1 Si at 1.59 Å, 5 Cs at 2.89–3.38 Å
O ×2 at 0.9889 0.7533 0.0131; neighbours 2 Si at 1.64–1.69 Å, 4 Cs at 3.20–3.69 Å
O ×2 at 0.7473 0.5969 0.8279; neighbours 1 Si at 1.57 Å, 5 Cs at 3.09–3.31 Å
Volume 292.2 Å³ per formula unit, formation energy -41.80 eV per formula unit

### Li4Cu3Ti2Sb3O16
Space group Cm (No. 8), 56 atoms in the conventional cell
Cell: a = 10.732 Å, b = 5.910 Å, c = 9.704 Å, β = 94.65 °
Li ×2 at 0.8188 0.5000 0.9081; neighbours 4 O at 1.96–2.20 Å
Li ×2 at 0.9978 0.0000 0.9979; neighbours 4 O at 1.80–2.03 Å
Li ×2 at 0.9810 0.0000 0.4767; neighbours 4 O at 1.83–2.11 Å
Li ×2 at 0.6710 0.0000 0.4007; neighbours 4 O at 1.97–2.07 Å
Ti ×2 at 0.8676 0.5000 0.4644; neighbours 5 O at 1.78–2.00 Å
Ti ×2 at 0.6843 0.0000 0.0016; neighbours 6 O at 1.77–2.41 Å
Cu ×4 at 0.9243 0.7461 0.2057; neighbours 6 O at 1.93–2.42 Å
Cu ×2 at 0.8242 0.0000 0.6996; neighbours 6 O at 2.01–2.39 Å
Sb ×2 at 0.6774 0.5000 0.2182; neighbours 6 O at 1.98–2.01 Å
Sb ×4 at 0.5777 0.2481 0.7187; neighbours 6 O at 1.93–2.02 Å
O ×4 at 0.9285 0.7409 0.5859; neighbours 1 Ti at 1.93 Å, 1 Li at 1.97 Å, 1 Sb at 1.97 Å, 1 Cu at 2.24 Å
O ×2 at 0.9872 0.5000 0.3469; neighbours 1 Ti at 1.78 Å, 1 Li at 2.00 Å, 2 Cu at 2.07 Å
O ×2 at 0.8318 0.5000 0.1163; neighbours 2 Cu at 1.93 Å, 1 Sb at 2.00 Å, 1 Li at 2.01 Å
O ×2 at 0.5118 0.5000 0.2940; neighbours 1 Li at 1.83 Å, 2 Cu at 1.93 Å, 1 Sb at 1.98 Å
O ×2 at 0.9964 0.0000 0.8128; neighbours 1 Li at 1.80 Å, 2 Sb at 1.99 Å, 1 Cu at 2.07 Å
O ×4 at 0.7553 0.7159 0.3558; neighbours 1 Li at 1.97 Å, 1 Sb at 1.98 Å, 1 Ti at 2.00 Å, 1 Cu at 2.42 Å
O ×2 at 0.8381 0.0000 0.0838; neighbours 1 Ti at 1.77 Å, 1 Li at 1.97 Å, 2 Cu at 2.08 Å
O ×2 at 0.6452 0.5000 0.6122; neighbours 2 Sb at 1.98 Å, 1 Li at 2.11 Å
O ×4 at 0.7187 0.2316 0.8555; neighbours 1 Sb at 1.93 Å, 1 Li at 1.96 Å, 1 Ti at 2.03 Å, 1 Cu at 2.39 Å
O ×2 at 0.6481 0.0000 0.6102; neighbours 2 Sb at 1.99 Å, 1 Cu at 2.01 Å, 1 Li at 2.07 Å
O ×4 at 0.6035 0.2532 0.0946; neighbours 1 Ti at 1.98 Å, 1 Sb at 2.01 Å, 1 Li at 2.03 Å, 1 Cu at 2.28 Å
O ×2 at 0.5067 0.0000 0.8322; neighbours 2 Sb at 2.02 Å, 1 Li at 2.20 Å, 1 Ti at 2.41 Å
Volume 306.7 Å³ per formula unit, formation energy -54.64 eV per formula unit